## Crystal structures (computed, machine-learned potential, ±0.07 eV per atom)

Cs2ReCl6
Space group Fm-3m (No. 225), 36 atoms in the conventional cell
Cell: a = 10.122 Å
Cs ×8 at 0.7500 0.7500 0.2500
Re ×4 at 0.0000 0.0000 0.5000
Cl ×24 at 0.7334 0.0000 0.0000
Volume 259.3 Å³ per formula unit, formation energy -14.51 eV per formula unit

Li2FeO2F
Space group Fdd2 (No. 43), 96 atoms in the conventional cell
Cell: a = 5.832 Å, b = 8.221 Å, c = 17.744 Å
Li ×8 at 0.0000 0.0000 0.8880
Li ×8 at 0.2500 0.7500 0.9462
Li ×8 at 0.2500 0.7500 0.7943
Li ×8 at 0.5000 0.0000 0.8791
Fe ×8 at 0.2500 0.2500 0.7898
Fe ×8 at 0.2500 0.2500 0.9470
O ×16 at 0.4859 0.2537 0.8728
O ×16 at 0.2602 0.0162 0.9645
F ×16 at 0.2423 0.4997 0.7900
Volume 53.2 Å³ per formula unit, formation energy -13.57 eV per formula unit

Er5Bi3
Space group Pnma (No. 62), 32 atoms in the conventional cell
Cell: a = 8.063 Å, b = 9.344 Å, c = 11.763 Å
Er ×4 at 0.3513 0.2500 0.7148
Er ×8 at 0.6926 0.0644 0.5601
Er ×4 at 0.4770 0.7500 0.9915
Er ×4 at 0.3142 0.7500 0.7185
Bi ×4 at 0.4048 0.2500 0.4561
Bi ×8 at 0.5647 0.4968 0.8252
Volume 221.5 Å³ per formula unit, formation energy -6.62 eV per formula unit

MnBi
Space group Pmma (No. 51), 8 atoms in the conventional cell
Cell: a = 5.708 Å, b = 4.431 Å, c = 7.479 Å
Mn ×2 at 0.5000 0.0000 0.5000
Mn ×2 at 0.7500 0.5000 0.6558
Bi ×2 at 0.7500 0.5000 0.2797
Bi ×2 at 0.7500 0.0000 0.8771
Volume 47.3 Å³ per formula unit, formation energy 0.19 eV per formula unit

TcRe3
Space group P6_3/mmc (No. 194), 8 atoms in the conventional cell
Cell: a = 5.506 Å, c = 4.427 Å
Re ×6 at 0.1664 0.3327 0.2500
Tc ×2 at 0.3333 0.6667 0.7500
Volume 58.1 Å³ per formula unit, formation energy 0.04 eV per formula unit

Th5Fe19P12
Space group C2/m (No. 12), 72 atoms in the conventional cell
Cell: a = 28.921 Å, b = 3.769 Å, c = 9.227 Å, β = 102.70 °
Th ×2 at 0.0000 0.5000 0.0000
Th ×4 at 0.9181 0.5000 0.3057
Th ×4 at 0.8233 0.0000 0.7245
Fe ×4 at 0.7202 0.5000 0.0054
Fe ×4 at 0.7420 0.5000 0.6005
Fe ×4 at 0.6566 0.0000 0.9938
Fe ×4 at 0.8844 0.5000 0.6055
Fe ×4 at 0.9730 0.5000 0.6425
Fe ×4 at 0.7063 0.0000 0.7813
Fe ×2 at 0.5000 0.5000 0.5000
Fe ×4 at 0.6543 0.5000 0.6010
Fe ×4 at 0.9120 0.0000 0.0380
Fe ×4 at 0.9337 0.0000 0.7874
P ×4 at 0.5815 0.5000 0.4561
P ×4 at 0.8052 0.5000 0.4716
P ×4 at 0.6014 0.0000 0.1333
P ×4 at 0.7676 0.5000 0.8530
P ×4 at 0.8470 0.0000 0.1531
P ×4 at 0.9859 0.0000 0.2271
Volume 490.5 Å³ per formula unit, formation energy -26.28 eV per formula unit

La2VCo16
Space group R3m (No. 160), 57 atoms in the conventional cell
Cell: a = 8.428 Å, c = 12.280 Å
La ×3 at 0.3333 0.6667 0.3220
La ×3 at 0.3333 0.6667 0.0161
V ×3 at 0.3333 0.6667 0.7587
Co ×9 at 0.1624 0.8376 0.1784
Co ×9 at 0.5042 0.4958 0.1554
Co ×18 at 0.9525 0.6188 0.3325
Co ×9 at 0.4994 0.5006 0.5003
Co ×3 at 0.3333 0.6667 0.5720
Volume 251.8 Å³ per formula unit, formation energy -0.72 eV per formula unit

KSbO3
Space group P1 (No. 1), 10 atoms in the conventional cell
Cell: a = 4.835 Å, b = 6.164 Å, c = 6.569 Å, α = 93.57 °, β = 109.14 °, γ = 112.79 °
K ×1 at 0.8148 0.7108 0.9297
K ×1 at 0.2041 0.3319 0.0764
Sb ×1 at 0.7430 0.2496 0.4960
Sb ×1 at 0.2131 0.7663 0.5060
O ×1 at 0.8554 0.4366 0.2810
O ×1 at 0.4292 0.9607 0.2724
O ×1 at 0.5194 0.6083 0.4945
O ×1 at 0.1046 0.5304 0.7192
O ×1 at 0.7156 0.0527 0.7114
O ×1 at 0.4009 0.3526 0.5134
Volume 83.2 Å³ per formula unit, formation energy -6.87 eV per formula unit